## Relaxed crystal structures (computed, machine-learned potential, ±0.7 kcal/mol per atom)

### Cs2PtCl4
Space group P4/mmm (No. 123), 7 atoms in the conventional cell
Cell: a = 7.315 Å, c = 4.624 Å
Cs ×2 at 0.0000 0.5000 0.5000
Pt ×1 at 0.5000 0.5000 0.0000
Cl ×4 at 0.2766 0.2766 0.0000
Volume 247.4 Å³ per formula unit, formation energy -257 kcal/mol

---

### Cs3SnPSe7
Space group P-1 (No. 2), 24 atoms in the conventional cell
Cell: a = 7.388 Å, b = 9.763 Å, c = 12.343 Å, α = 80.23 °, β = 88.53 °, γ = 69.73 °
Cs ×2 at 0.6746 0.6190 0.4001
Cs ×2 at 0.6268 0.6875 0.0212
Cs ×2 at 0.0629 0.9677 0.8019
Sn ×2 at 0.5970 0.9267 0.6340
P ×2 at 0.2242 0.5618 0.2197
Se ×2 at 0.3225 0.8997 0.5293
Se ×2 at 0.5332 0.0209 0.8071
Se ×2 at 0.9293 0.7266 0.6259
Se ×2 at 0.0300 0.4275 0.2028
Se ×2 at 0.1483 0.6728 0.3596
Se ×2 at 0.1292 0.7001 0.0584
Se ×2 at 0.5181 0.4070 0.2315
Volume 411.2 Å³ per formula unit, formation energy -238 kcal/mol

---

### WN2OF5
Space group P1 (No. 1), 18 atoms in the conventional cell
Cell: a = 4.906 Å, b = 7.366 Å, c = 7.987 Å, α = 102.24 °, β = 92.82 °, γ = 100.71 °
W ×1 at 0.3795 0.8430 0.2424
W ×1 at 0.5924 0.2193 0.8128
N ×1 at 0.3091 0.2485 0.2308
N ×1 at 0.6095 0.7796 0.6950
N ×1 at 0.9931 0.4036 0.3990
N ×1 at 0.1305 0.3181 0.3230
O ×1 at 0.2598 0.0572 0.2274
O ×1 at 0.7262 0.9337 0.7052
F ×1 at 0.5371 0.6442 0.2820
F ×1 at 0.4932 0.4440 0.9072
F ×1 at 0.5586 0.8326 0.0439
F ×1 at 0.2923 0.0452 0.8431
F ×1 at 0.4240 0.2292 0.5980
F ×1 at 0.2110 0.8290 0.4434
F ×1 at 0.7051 0.9948 0.3663
F ×1 at 0.9314 0.2903 0.7375
F ×1 at 0.7731 0.2126 0.0246
F ×1 at 0.0740 0.6752 0.1185
Volume 138.0 Å³ per formula unit, formation energy -305 kcal/mol

---

### Tl2Ba2Ti3O10
Space group P1 (No. 1), 17 atoms in the conventional cell
Cell: a = 3.918 Å, b = 4.040 Å, c = 16.142 Å, α = 91.31 °, β = 95.45 °, γ = 90.06 °
Ba ×1 at 0.9275 0.7631 0.2457
Ba ×1 at 0.2773 0.2983 0.7354
Ti ×1 at 0.8492 0.8117 0.8545
Ti ×1 at 0.3812 0.2304 0.1281
Ti ×1 at 0.7925 0.3463 0.9889
Tl ×1 at 0.0688 0.2719 0.4480
Tl ×1 at 0.7268 0.7839 0.5889
O ×1 at 0.8059 0.3074 0.8646
O ×1 at 0.7485 0.7963 0.7291
O ×1 at 0.2927 0.8073 0.8431
O ×1 at 0.8755 0.2839 0.5883
O ×1 at 0.3453 0.3098 0.0026
O ×1 at 0.8765 0.2956 0.1104
O ×1 at 0.4292 0.2959 0.2431
O ×1 at 0.3841 0.7958 0.1332
O ×1 at 0.2390 0.7775 0.5178
O ×1 at 0.8294 0.8060 0.9713
Volume 254.3 Å³ per formula unit, formation energy -1028 kcal/mol

* * *

## Relaxed crystal structures (±0.05 eV per atom)

ZnW3P4O14
Space group Pc (No. 7), 44 atoms in the conventional cell
Cell: a = 7.341 Å, b = 7.072 Å, c = 10.343 Å, β = 104.96 °
Zn ×2 at 0.6184 0.6820 0.9523
P ×2 at 0.4178 0.6439 0.3068
P ×2 at 0.5478 0.1620 0.1652
P ×2 at 0.1467 0.9366 0.3350
P ×2 at 0.8803 0.4290 0.2038
W ×2 at 0.7996 0.9237 0.4509
W ×2 at 0.1681 0.4257 0.0124
W ×2 at 0.9704 0.8031 0.0150
O ×2 at 0.1810 0.1103 0.4222
O ×2 at 0.8878 0.6330 0.1682
O ×2 at 0.5887 0.0622 0.2985
O ×2 at 0.3125 0.6180 0.1614
O ×2 at 0.3692 0.4909 0.4024
O ×2 at 0.6012 0.0450 0.0597
O ×2 at 0.3408 0.8327 0.3563
O ×2 at 0.6704 0.3565 0.1817
O ×2 at 0.6268 0.3348 0.8390
O ×2 at 0.3483 0.7651 0.6306
O ×2 at 0.9741 0.5990 0.8539
O ×2 at 0.0678 0.0389 0.6886
O ×2 at 0.0257 0.2057 0.8924
O ×2 at 0.9564 0.6922 0.6040
Volume 259.4 Å³ per formula unit, formation energy -39.49 eV per formula unit

Fe2B7
Space group Pbam (No. 55), 72 atoms in the conventional cell
Cell: a = 10.593 Å, b = 16.896 Å, c = 2.894 Å
Fe ×4 at 0.9672 0.7783 0.0000
Fe ×4 at 0.6793 0.8790 0.5000
Fe ×4 at 0.6070 0.5342 0.0000
Fe ×4 at 0.7656 0.6126 0.5000
B ×4 at 0.5510 0.6320 0.5000
B ×4 at 0.9609 0.9526 0.5000
B ×4 at 0.8915 0.6974 0.5000
B ×4 at 0.8742 0.8599 0.5000
B ×4 at 0.9024 0.5547 0.0000
B ×4 at 0.5444 0.7988 0.5000
B ×4 at 0.7879 0.7106 0.0000
B ×4 at 0.8047 0.9663 0.5000
B ×4 at 0.9755 0.6009 0.5000
B ×4 at 0.5587 0.9457 0.0000
B ×4 at 0.7124 0.9800 0.0000
B ×4 at 0.6379 0.6611 0.0000
B ×4 at 0.6432 0.7802 0.0000
B ×4 at 0.7908 0.8207 0.0000
Volume 64.7 Å³ per formula unit, formation energy -0.84 eV per formula unit

Li2NiSiO4
Space group P-1 (No. 2), 32 atoms in the conventional cell
Cell: a = 4.897 Å, b = 6.150 Å, c = 10.836 Å, α = 87.11 °, β = 89.49 °, γ = 88.91 °
Li ×2 at 0.1933 0.5079 0.3429
Li ×2 at 0.2004 0.2453 0.5786
Li ×2 at 0.2982 0.2392 0.0682
Li ×2 at 0.3064 0.0132 0.8381
Si ×2 at 0.8126 0.2629 0.9092
Si ×2 at 0.6873 0.2535 0.4169
Ni ×2 at 0.6996 0.4717 0.1715
Ni ×2 at 0.7989 0.9845 0.6715
O ×2 at 0.7046 0.4866 0.8353
O ×2 at 0.7880 0.4799 0.3467
O ×2 at 0.7985 0.2399 0.5577
O ×2 at 0.1459 0.2652 0.9069
O ×2 at 0.3540 0.2495 0.4185
O ×2 at 0.7011 0.2475 0.0509
O ×2 at 0.7120 0.0479 0.8409
O ×2 at 0.7940 0.0504 0.3346
Volume 81.5 Å³ per formula unit, formation energy -19.33 eV per formula unit

Mg14LaTi
Space group Amm2 (No. 38), 32 atoms in the conventional cell
Cell: a = 10.387 Å, b = 6.298 Å, c = 11.509 Å
La ×2 at 0.5000 0.0000 0.6824
Mg ×2 at 0.0000 0.5000 0.6682
Mg ×2 at 0.0000 0.0000 0.6669
Mg ×4 at 0.5000 0.7512 0.4278
Mg ×4 at 0.0000 0.7546 0.4178
Mg ×8 at 0.2464 0.7466 0.5795
Mg ×4 at 0.2635 0.0000 0.3219
Mg ×4 at 0.2363 0.5000 0.3356
Ti ×2 at 0.5000 0.5000 0.6580
Volume 376.4 Å³ per formula unit, formation energy 0.98 eV per formula unit

KNa4Cl5
Space group Immm (No. 71), 20 atoms in the conventional cell
Cell: a = 4.009 Å, b = 5.790 Å, c = 20.264 Å
K ×2 at 0.5000 0.0000 0.0000
Na ×4 at 0.5000 0.0000 0.6034
Na ×4 at 0.0000 0.5000 0.7047
Cl ×4 at 0.0000 0.0000 0.8886
Cl ×4 at 0.0000 0.0000 0.6989
Cl ×2 at 0.0000 0.0000 0.5000
Volume 235.2 Å³ per formula unit, formation energy -21.43 eV per formula unit

KCNO
Space group Ima2 (No. 46), 16 atoms in the conventional cell
Cell: a = 6.879 Å, b = 5.986 Å, c = 6.037 Å
K ×4 at 0.0000 0.0000 0.2510
C ×4 at 0.2500 0.0016 0.7486
N ×4 at 0.2500 0.1405 0.6085
O ×4 at 0.7500 0.3577 0.3920
Volume 62.2 Å³ per formula unit, formation energy -4.38 eV per formula unit